Crystal structures (calculated, machine-learned potential, ±5 kJ/mol per atom)

Ga2Te5
Space group I4/m (No. 87), 14 atoms in the conventional cell
Cell: a = 7.884 Å, c = 6.831 Å
Ga ×4 at 0.5000 0.0000 0.7500
Te ×8 at 0.8091 0.6692 0.0000
Te ×2 at 0.5000 0.5000 0.5000
Volume 212.3 Å³ per formula unit, formation energy -205 kJ/mol

V3H6CNO7
Space group P2_1/c (No. 14), 72 atoms in the conventional cell
Cell: a = 10.088 Å, b = 6.661 Å, c = 15.060 Å, β = 128.87 °
V ×4 at 0.9108 0.7403 0.3988
V ×4 at 0.1628 0.7409 0.1876
V ×4 at 0.9123 0.9664 0.1946
H ×4 at 0.3979 0.5170 0.5793
H ×4 at 0.5982 0.9151 0.1800
H ×4 at 0.5338 0.2843 0.9912
H ×4 at 0.4691 0.0667 0.3713
H ×4 at 0.5504 0.1543 0.8104
H ×4 at 0.3137 0.6351 0.0253
C ×4 at 0.4442 0.8174 0.5691
N ×4 at 0.5255 0.3686 0.3661
O ×4 at 0.0653 0.7577 0.7644
O ×4 at 0.0605 0.4868 0.6504
O ×4 at 0.8632 0.5533 0.8043
O ×4 at 0.3660 0.7738 0.2706
O ×4 at 0.9115 0.2127 0.4643
O ×4 at 0.7280 0.9156 0.0764
O ×4 at 0.2513 0.2085 0.1062
Volume 197.0 Å³ per formula unit, formation energy -2589 kJ/mol

GdSbO4
Space group P-1 (No. 2), 24 atoms in the conventional cell
Cell: a = 5.383 Å, b = 7.507 Å, c = 7.561 Å, α = 80.70 °, β = 89.13 °, γ = 89.87 °
Gd ×2 at 0.7303 0.6063 0.1417
Gd ×2 at 0.7794 0.1039 0.1532
Sb ×2 at 0.7661 0.1963 0.6631
Sb ×2 at 0.2727 0.3051 0.3371
O ×2 at 0.9100 0.6952 0.4361
O ×2 at 0.3750 0.5581 0.3318
O ×2 at 0.1334 0.0585 0.3333
O ×2 at 0.5942 0.1969 0.4354
O ×2 at 0.9711 0.1727 0.8827
O ×2 at 0.4859 0.3265 0.1165
O ×2 at 0.5119 0.8745 0.1775
O ×2 at 0.0061 0.3761 0.1708
Volume 75.4 Å³ per formula unit, formation energy -1550 kJ/mol